Crystal structure (computed, machine-learned potential, ±1.2 kcal/mol per atom)

Ti2ReCu
Space group P4/mmm (No. 123), 4 atoms in the conventional cell
Cell: a = 4.305 Å, c = 3.156 Å
Ti ×2 at 0.5000 0.0000 0.5000; neighbours 4 Re at 2.67 Å, 4 Cu at 2.67 Å, 6 Ti at 3.04–3.16 Å
Cu ×1 at 0.0000 0.0000 0.0000; neighbours 8 Ti at 2.67 Å, 4 Re at 3.04 Å, 2 Cu at 3.16 Å
Re ×1 at 0.5000 0.5000 0.0000; neighbours 8 Ti at 2.67 Å, 4 Cu at 3.04 Å, 2 Re at 3.16 Å
Volume 58.5 Å³ per formula unit, formation energy -18 kcal/mol
Same arrangement of atoms: Ti2MnPt, TaMnOs2, MgCo2Sn, ZrTaOs2